GdQ, Q = Cu, Ag and Au, space group Pm-3m (No. 221) (calculated, from a machine-learned potential, ±5 kJ/mol per atom)

- GdCu: a 3.486 Å, Q–Gd distance 3.02 Å, energy of formation -36 kJ/mol
- GdAg: a 3.631 Å, Q–Gd distance 3.14 Å, energy of formation -50 kJ/mol
- GdAu: a 3.585 Å, Q–Gd distance 3.10 Å, energy of formation -152 kJ/mol

* * *

GdT2Si2, T = Fe, Ru and Os, space group I4/mmm (No. 139) (±0.05 eV per atom)

{"compound": "GdFe2Si2", "a (Å)": "3.954", "c (Å)": "9.721", "T–Si distance (Å)": "2.29", "formation energy (eV per formula unit)": "-3.08"}
{"compound": "GdRu2Si2", "a (Å)": "4.164", "c (Å)": "9.534", "T–Si distance (Å)": "2.36", "formation energy (eV per formula unit)": "-4.42"}
{"compound": "GdOs2Si2", "a (Å)": "4.149", "c (Å)": "9.671", "T–Si distance (Å)": "2.38", "formation energy (eV per formula unit)": "-3.42"}

* * *

GdE2Si2, E = Ni, Pd and Pt, space group I4/mmm (No. 139)

compound	a (Å)	c (Å)	volume per formula unit (Å³)	E–Si distance (Å)	energy of formation (eV per formula unit)
GdNi2Si2	3.966	9.556	75.2	2.30	-4.22
GdPd2Si2	4.121	9.920	84.2	2.44	-4.88
GdPt2Si2	4.129	9.912	84.5	2.45	-5.13